Relaxed crystal structure (computed, from a machine-learned potential, ±1.2 kcal/mol per atom)

### NdCu2Ga2
Space group I4/mmm (No. 139), 10 atoms in the conventional cell
Cell: a = 4.105 Å, c = 10.358 Å
Nd ×2; neighbours 10 Cu at 3.14–3.97 Å, 8 Ga at 3.30 Å, 4 Nd at 4.10 Å
Ga ×4; neighbours 4 Cu at 2.47 Å, 4 Ga at 2.90 Å, 4 Nd at 3.30 Å
Cu ×4; neighbours 1 Cu at 2.42 Å, 4 Ga at 2.47 Å, 5 Nd at 3.14–3.97 Å
Volume 87.3 Å³ per formula unit, formation energy -54 kcal/mol
Same arrangement of atoms: UPt2Ge2, HoFe2Si2, YRh2Si2, YbCo2Si2

* * *

Relaxed crystal structure (±6 kJ/mol per atom)

CePuCo4
Space group F-43m (No. 216), 24 atoms in the conventional cell
Cell: a = 7.093 Å
Ce ×4 at 0.0000 0.0000 0.5000
Pu ×4 at 0.2500 0.2500 0.7500
Co ×16 at 0.6245 0.1245 0.6245
Volume 89.2 Å³ per formula unit, formation energy -115 kJ/mol